## Crystal structures (calculated, ±5 kJ/mol per atom)

WFeP2
Space group Pmc2_1 (No. 26), 8 atoms in the conventional cell
Cell: a = 3.154 Å, b = 6.029 Å, c = 5.501 Å
Fe ×2 at 0.0000 0.4428 0.4941; neighbours 6 P at 2.28–2.40 Å, 2 W at 2.83 Å, 4 Fe at 2.84–3.15 Å
P ×2 at 0.0000 0.7959 0.3160; neighbours 2 Fe at 2.28–2.34 Å, 4 W at 2.43–2.51 Å
P ×2 at 0.5000 0.6647 0.6880; neighbours 4 Fe at 2.33–2.40 Å, 2 W at 2.43–2.55 Å
W ×2 at 0.5000 0.0524 0.5019; neighbours 6 P at 2.43–2.55 Å, 4 W at 2.82–3.15 Å, 2 Fe at 2.83 Å
Volume 52.3 Å³ per formula unit, formation energy -146 kJ/mol

---

ZrFeP
Space group Pnma (No. 62), 12 atoms in the conventional cell
Cell: a = 6.294 Å, b = 3.737 Å, c = 7.106 Å
Zr ×4 at 0.5173 0.2500 0.1836; neighbours 6 P at 2.68–3.41 Å, 6 Fe at 2.80–2.95 Å, 6 Zr at 3.22–3.74 Å
Fe ×4 at 0.8533 0.7500 0.0618; neighbours 4 P at 2.30–2.45 Å, 2 Fe at 2.77 Å, 6 Zr at 2.80–2.95 Å
P ×4 at 0.2805 0.2500 0.6149; neighbours 4 Fe at 2.30–2.45 Å, 6 Zr at 2.68–3.41 Å
Volume 41.8 Å³ per formula unit, formation energy -323 kJ/mol